## Polymorphs of Li3Co2Si3O10 (computed, from a machine-learned potential, ±12 kJ/mol)

a) Cc, 204.1 Å³ per formula unit, energy above the lowest 19.4 kJ/mol
   Li: 4 O at 1.85–2.27 Å
   Co: 5 O at 1.85–2.17 Å
   Si: 4 O at 1.59–1.66 Å
   O: 1 to 2 Si at 1.59–1.66 Å, 0 to 2 Li at 1.85–2.27 Å, 0 to 2 Co at 1.85–2.17 Å
b) P1, 203.6 Å³ per formula unit, energy above the lowest 0.0 kJ/mol
   Li: 3 to 4 O at 1.87–2.29 Å
   Co: 4 to 5 O at 1.83–2.17 Å
   Si: 4 O at 1.59–1.66 Å
   O: 1 to 2 Si at 1.59–1.66 Å, 0 to 2 Li at 1.87–2.29 Å, 0 to 2 Co at 1.83–2.17 Å